# Relaxed crystal structures (computed, machine-learned potential, ±3 kJ/mol per atom)

Cs2TcF6
Space group P-3m1 (No. 164), 9 atoms in the conventional cell
Cell: a = 6.202 Å, c = 4.917 Å
Cs ×2 at 0.6667 0.3333 0.2005; neighbours 12 F at 3.09–3.21 Å
Tc ×1 at 0.0000 0.0000 0.5000; neighbours 6 F at 1.93 Å
F ×6 at 0.1502 0.8498 0.2831; neighbours 1 Tc at 1.93 Å, 4 Cs at 3.09–3.21 Å
Volume 163.8 Å³ per formula unit, formation energy −2395 kJ/mol

CsTiF4
Space group P4/nmm (No. 129), 24 atoms in the conventional cell, origin choice 2
Cell: a = 7.922 Å, c = 6.429 Å
Cs ×2 at 0.2500 0.7500 0.5000; neighbours 12 F at 3.15–3.43 Å
Cs ×2 at 0.2500 0.2500 0.4394; neighbours 12 F at 2.97–3.37 Å
Ti ×4 at 0.0000 0.0000 0.0000; neighbours 6 F at 1.88–2.02 Å
F ×8 at 0.9952 0.2500 0.0608; neighbours 2 Ti at 2.02 Å, 2 Cs at 3.16–3.43 Å
F ×8 at 0.9627 0.9627 0.2853; neighbours 1 Ti at 1.88 Å, 4 Cs at 2.97–3.37 Å
Volume 100.9 Å³ per formula unit, formation energy −2029 kJ/mol

CsTi8F33
Space group P31c (No. 159), 84 atoms in the conventional cell
Cell: a = 8.486 Å, c = 19.057 Å
Cs ×2 at 0.3333 0.6667 0.4349; neighbours 12 F at 3.07–3.38 Å
Ti ×2 at 0.6667 0.3333 0.3757; neighbours 6 F at 1.75–2.04 Å
Ti ×6 at 0.6674 0.9897 0.2524; neighbours 6 F at 1.73–2.04 Å
Ti ×6 at 0.3382 0.9913 0.6207; neighbours 6 F at 1.73–2.01 Å
Ti ×2 at 0.0000 0.0000 0.4982; neighbours 6 F at 1.75–2.04 Å
F ×6 at 0.7438 0.2075 0.3032; neighbours 2 Ti at 1.89–2.04 Å
F ×6 at 0.5409 0.0792 0.1855; neighbours 2 Ti at 1.90–2.04 Å
F ×6 at 0.8724 0.1331 0.1900; neighbours 2 Ti at 1.95–2.01 Å
F ×6 at 0.2007 0.0753 0.5714; neighbours 2 Ti at 1.89–2.04 Å
F ×6 at 0.5949 0.7991 0.1842; neighbours 2 Ti at 1.92–2.01 Å
F ×6 at 0.4587 0.8835 0.2972; neighbours 1 Ti at 1.76 Å, 1 Cs at 3.07 Å
F ×6 at 0.5324 0.1129 0.5706; neighbours 1 Ti at 1.73 Å
F ×6 at 0.8772 0.4157 0.4177; neighbours 1 Ti at 1.75 Å, 1 Cs at 3.37 Å
F ×6 at 0.2366 0.7878 0.5731; neighbours 1 Ti at 1.75 Å, 1 Cs at 3.08 Å
F ×6 at 0.7804 0.9093 0.3034; neighbours 1 Ti at 1.73 Å
F ×6 at 0.1286 0.2102 0.4561; neighbours 1 Ti at 1.75 Å, 1 Cs at 3.38 Å
Volume 594.2 Å³ per formula unit, formation energy −14126 kJ/mol

Cs3TlF6
Space group Fm-3m (No. 225), 40 atoms in the conventional cell
Cell: a = 9.770 Å
Cs ×8 at 0.2500 0.2500 0.2500; neighbours 12 F at 3.47 Å
Cs ×4 at 0.5000 0.5000 0.5000; neighbours 6 F at 2.75 Å
Tl ×4 at 0.0000 0.0000 0.0000; neighbours 6 F at 2.14 Å
F ×24 at 0.5000 0.5000 0.2187; neighbours 1 Tl at 2.14 Å, 5 Cs at 2.75–3.47 Å
Volume 233.1 Å³ per formula unit, formation energy −2500 kJ/mol

Cs3TlF6
Space group I4/mmm (No. 139), 20 atoms in the conventional cell
Cell: a = 6.799 Å, c = 10.218 Å
Cs ×2 at 0.5000 0.5000 0.0000; neighbours 10 F at 2.86–3.64 Å
Cs ×4 at 0.5000 0.0000 0.2500; neighbours 8 F at 2.87–3.41 Å
Tl ×2 at 0.5000 0.5000 0.5000; neighbours 6 F at 2.10–2.25 Å
F ×8 at 0.5000 0.1910 0.5000; neighbours 1 Tl at 2.10 Å, 4 Cs at 2.87–3.64 Å
F ×4 at 0.5000 0.5000 0.2798; neighbours 1 Tl at 2.25 Å, 5 Cs at 2.86–3.41 Å
Volume 236.1 Å³ per formula unit, formation energy −2461 kJ/mol

CsTlF4
Space group Pbcm (No. 57), 24 atoms in the conventional cell
Cell: a = 6.472 Å, b = 8.366 Å, c = 8.467 Å
Cs ×4 at 0.0170 0.6973 0.7500; neighbours 10 F at 2.94–3.69 Å
Tl ×4 at 0.5000 0.5000 0.5000; neighbours 6 F at 2.04–2.23 Å
F ×8 at 0.7935 0.5685 0.4445; neighbours 1 Tl at 2.04 Å, 3 Cs at 2.94–3.15 Å
F ×4 at 0.5939 0.5199 0.7500; neighbours 2 Tl at 2.21 Å, 2 Cs at 3.11–3.69 Å
F ×4 at 0.6177 0.2500 0.5000; neighbours 2 Tl at 2.23 Å, 2 Cs at 3.20 Å
Volume 114.6 Å³ per formula unit, formation energy −1361 kJ/mol

# Relaxed crystal structures (±0.04 eV/atom)

CsTlF3
Space group Fm-3m (No. 225), 40 atoms in the conventional cell
Cell: a = 9.491 Å
Cs ×8 at 0.2500 0.2500 0.7500; neighbours 12 F at 3.36 Å
Tl ×4 at 0.5000 0.5000 0.5000; neighbours 6 F at 2.61 Å
Tl ×4 at 0.0000 0.0000 0.0000; neighbours 6 F at 2.14 Å
F ×24 at 0.2255 0.5000 0.5000; neighbours 2 Tl at 2.14–2.61 Å, 4 Cs at 3.36 Å
Volume 106.9 Å³ per formula unit, formation energy -2.368 eV/atom

CsTlF3
Space group Pm (No. 6), 10 atoms in the conventional cell
Cell: a = 6.901 Å, b = 4.495 Å, c = 6.919 Å, β = 93.11 °
Cs ×1 at 0.0656 0.0000 0.9960; neighbours 11 F at 2.81–3.69 Å
Cs ×1 at 0.5425 0.0000 0.4822; neighbours 11 F at 2.83–3.61 Å
Tl ×1 at 0.5725 0.5000 0.9807; neighbours 5 F at 2.46–2.80 Å
Tl ×1 at 0.0531 0.5000 0.4920; neighbours 6 F at 2.10–2.25 Å
F ×1 at 0.2309 0.5000 0.2559; neighbours 1 Tl at 2.10 Å, 4 Cs at 3.06–3.43 Å
F ×1 at 0.3026 0.5000 0.6836; neighbours 2 Tl at 2.12–2.70 Å, 4 Cs at 3.16–3.57 Å
F ×1 at 0.4698 0.0000 0.0762; neighbours 2 Tl at 2.46 Å, 2 Cs at 2.81 Å
F ×1 at 0.8804 0.5000 0.7328; neighbours 2 Tl at 2.10–2.80 Å, 4 Cs at 3.12–3.61 Å
F ×1 at 0.7974 0.5000 0.3095; neighbours 2 Tl at 2.11–2.68 Å, 4 Cs at 3.13–3.69 Å
F ×1 at 0.0531 0.0000 0.4913; neighbours 2 Tl at 2.25 Å, 4 Cs at 3.38–3.52 Å
Volume 107.1 Å³ per formula unit, formation energy -2.334 eV/atom

CsTlF3
Space group Pm-3m (No. 221), 5 atoms in the conventional cell
Cell: a = 4.645 Å
Cs ×1 at 0.5000 0.5000 0.5000; neighbours 12 F at 3.28 Å
Tl ×1 at 0.0000 0.0000 0.0000; neighbours 6 F at 2.32 Å
F ×3 at 0.5000 0.0000 0.0000; neighbours 2 Tl at 2.32 Å, 4 Cs at 3.28 Å
Volume 100.2 Å³ per formula unit, formation energy -2.241 eV/atom

Cs2TlVF6
Space group Fm-3m (No. 225), 40 atoms in the conventional cell
Cell: a = 9.161 Å
Cs ×8 at 0.2500 0.2500 0.7500; neighbours 12 F at 3.26 Å
Tl ×4 at 0.0000 0.0000 0.5000; neighbours 6 F at 2.64 Å
V ×4 at 0.5000 0.0000 0.5000; neighbours 6 F at 1.94 Å
F ×24 at 0.0000 0.2885 0.5000; neighbours 1 V at 1.94 Å, 1 Tl at 2.64 Å, 4 Cs at 3.26 Å
Volume 192.2 Å³ per formula unit, formation energy -2.905 eV/atom

Cs2TlYF6
Space group Fm-3m (No. 225), 40 atoms in the conventional cell
Cell: a = 9.581 Å
Cs ×8 at 0.7500 0.2500 0.7500; neighbours 12 F at 3.40 Å
Y ×4 at 0.0000 0.5000 0.0000; neighbours 6 F at 2.15 Å
Tl ×4 at 0.0000 0.0000 0.0000; neighbours 6 F at 2.64 Å
F ×24 at 0.7247 0.0000 0.0000; neighbours 1 Y at 2.15 Å, 1 Tl at 2.64 Å, 4 Cs at 3.40 Å
Volume 219.9 Å³ per formula unit, formation energy -3.311 eV/atom

CsUF6
Space group R-3 (No. 148), 24 atoms in the conventional cell
Cell: a = 7.935 Å, c = 8.212 Å
Cs ×3 at 0.0000 0.0000 0.5000; neighbours 12 F at 3.07–3.30 Å
U ×3 at 0.3333 0.6667 0.6667; neighbours 6 F at 2.07 Å
F ×18 at 0.4394 0.2870 0.4848; neighbours 1 U at 2.07 Å, 2 Cs at 3.07–3.30 Å
Volume 149.3 Å³ per formula unit, formation energy -3.607 eV/atom

CsU2F9
Space group Cc (No. 9), 48 atoms in the conventional cell
Cell: a = 15.240 Å, b = 7.013 Å, c = 8.679 Å, β = 119.27 °
Cs ×4 at 0.5033 0.3826 0.7516; neighbours 12 F at 2.90–3.85 Å
U ×4 at 0.7159 0.0960 0.2968; neighbours 8 F at 2.25–2.37 Å
U ×4 at 0.7942 0.5948 0.2112; neighbours 9 F at 2.10–2.43 Å
F ×4 at 0.6620 0.3092 0.4287; neighbours 2 U at 2.27–2.39 Å, 1 Cs at 3.04 Å
F ×4 at 0.6650 0.2066 0.7165; neighbours 2 U at 2.25–2.43 Å, 1 Cs at 2.90 Å
F ×4 at 0.8446 0.1050 0.8650; neighbours 2 U at 2.25–2.41 Å, 2 Cs at 3.03–3.40 Å
F ×4 at 0.6845 0.0544 0.0103; neighbours 2 U at 2.31–2.37 Å, 1 Cs at 3.45 Å
F ×4 at 0.8392 0.8257 0.0692; neighbours 2 U at 2.25–2.33 Å, 1 Cs at 3.01 Å
F ×4 at 0.8336 0.7274 0.7791; neighbours 2 U at 2.25–2.34 Å, 1 Cs at 2.92 Å
F ×4 at 0.9518 0.5758 0.3485; neighbours 1 U at 2.10 Å, 2 Cs at 3.51–3.85 Å
F ×4 at 0.6565 0.6136 0.6396; neighbours 2 U at 2.37 Å, 2 Cs at 3.02–3.35 Å
F ×4 at 0.8083 0.5507 0.4838; neighbours 2 U at 2.29–2.32 Å, 1 Cs at 3.59 Å
Volume 202.3 Å³ per formula unit, formation energy -3.821 eV/atom

CsVF4
Space group P2/c (No. 13), 24 atoms in the conventional cell
Cell: a = 7.677 Å, b = 6.537 Å, c = 10.851 Å, β = 134.73 °
Cs ×2 at 0.5000 0.5456 0.2500; neighbours 12 F at 3.01–3.53 Å
Cs ×2 at 0.0000 0.4806 0.2500; neighbours 12 F at 3.04–3.93 Å
V ×2 at 0.0000 0.0000 0.0000; neighbours 6 F at 1.88–2.00 Å
V ×2 at 0.5000 0.0000 0.5000; neighbours 6 F at 1.88–2.01 Å
F ×4 at 0.2990 0.9715 0.2546; neighbours 2 V at 1.93–2.00 Å, 2 Cs at 3.20–3.93 Å
F ×4 at 0.1995 0.9579 0.9541; neighbours 2 V at 1.93–2.01 Å, 2 Cs at 3.27–3.53 Å
F ×4 at 0.9564 0.7154 0.9875; neighbours 1 V at 1.88 Å, 4 Cs at 3.02–3.17 Å
F ×4 at 0.4860 0.7151 0.5148; neighbours 1 V at 1.88 Å, 4 Cs at 3.01–3.15 Å
Volume 96.7 Å³ per formula unit, formation energy -3.212 eV/atom